Relaxed crystal structures (calculated, ±0.03 eV/atom)

### CoC4O6
Space group C2/c (No. 15), 44 atoms in the conventional cell
Cell: a = 13.795 Å, b = 6.547 Å, c = 6.875 Å, β = 119.62 °
Co ×4 at 0.7500 0.7500 0.5000; neighbours 6 O at 1.73–1.92 Å
C ×8 at 0.6474 0.6112 0.7467; neighbours 2 O at 1.26 Å, 1 C at 1.44 Å
C ×8 at 0.5440 0.5983 0.7512; neighbours 2 C at 1.21–1.44 Å
O ×8 at 0.6410 0.7228 0.5917; neighbours 1 C at 1.26 Å, 1 Co at 1.90 Å
O ×8 at 0.7354 0.5244 0.8907; neighbours 1 C at 1.26 Å, 1 Co at 1.92 Å
O ×8 at 0.6391 0.8262 0.2459; neighbours 1 Co at 1.73 Å
Volume 134.9 Å³ per formula unit, formation energy -0.241 eV/atom

---

### Na2AlNb3Si4S2O24
Space group P1 (No. 1), 108 atoms in the conventional cell
Cell: a = 8.649 Å, b = 8.671 Å, c = 22.059 Å, α = 90.09 °, β = 91.06 °, γ = 119.76 °
Na: neighbours 6 to 7 O at 2.24–2.97 Å
Nb: neighbours 6 O at 1.80–2.28 Å
Al: neighbours 5 to 6 O at 1.73–2.17 Å
Si: neighbours 4 O at 1.55–1.69 Å
S: neighbours 4 O at 1.43–1.51 Å
O: neighbours 0 to 1 Si at 1.55–1.69 Å, 0 to 1 Nb at 1.80–2.28 Å, 0 to 1 S at 1.43–1.51 Å, 0 to 1 Al at 1.73–2.17 Å, 0 to 1 Na at 2.24–2.97 Å
Volume 478.6 Å³ per formula unit, formation energy -2.634 eV/atom

* * *

Relaxed crystal structures (±1.2 kcal/mol per atom)

### MgSi2
Space group Pm (No. 6), 24 atoms in the conventional cell
Cell: a = 7.200 Å, b = 5.936 Å, c = 9.846 Å, β = 98.18 °
Mg ×1; neighbours 10 Si at 2.79–3.08 Å, 2 Mg at 3.08 Å
Mg ×1; neighbours 8 Si at 2.77–3.08 Å, 3 Mg at 3.08–3.29 Å
Mg ×1; neighbours 10 Si at 2.75–3.07 Å, 2 Mg at 3.04 Å
Mg ×1; neighbours 6 Si at 2.83–3.00 Å, 4 Mg at 3.05–3.29 Å
Mg ×1; neighbours 12 Si at 2.84–3.09 Å, 2 Mg at 3.04 Å
Mg ×1; neighbours 8 Si at 2.80–3.01 Å, 3 Mg at 3.05–3.25 Å
Mg ×1; neighbours 10 Si at 2.80–3.12 Å, 3 Mg at 3.08–3.10 Å
Mg ×1; neighbours 8 Si at 2.81–3.01 Å, 3 Mg at 3.08–3.25 Å
Si ×2; neighbours 3 Si at 2.43–2.53 Å, 5 Mg at 2.76–3.09 Å
Si ×2; neighbours 4 Si at 2.39–2.66 Å, 4 Mg at 2.81–2.95 Å
Si ×2; neighbours 3 Si at 2.36–2.47 Å, 4 Mg at 2.84–3.08 Å
Si ×2; neighbours 3 Si at 2.39–2.54 Å, 5 Mg at 2.80–3.08 Å
Si ×2; neighbours 4 Si at 2.38–2.66 Å, 4 Mg at 2.76–3.00 Å
Si ×2; neighbours 3 Si at 2.38–2.49 Å, 5 Mg at 2.80–3.01 Å
Si ×2; neighbours 4 Si at 2.39–2.54 Å, 3 Mg at 2.79–3.12 Å
Si ×2; neighbours 2 Si at 2.39–2.51 Å, 6 Mg at 2.75–3.01 Å
Volume 52.1 Å³ per formula unit, formation energy 11 kcal/mol

---

### Ba5Mg18Si13
Space group P-62m (No. 189), 36 atoms in the conventional cell
Cell: a = 14.438 Å, c = 4.462 Å
Ba ×3; neighbours 8 Si at 3.36–3.54 Å, 8 Mg at 3.51–3.82 Å, 4 Ba at 4.46–4.51 Å
Ba ×2; neighbours 6 Si at 3.43 Å, 12 Mg at 3.63–4.25 Å, 2 Ba at 4.46 Å
Mg ×6; neighbours 4 Si at 2.73–2.80 Å, 5 Mg at 3.15–3.22 Å, 3 Ba at 3.57–3.68 Å
Mg ×3; neighbours 4 Si at 2.66–2.74 Å, 6 Mg at 3.15–3.26 Å, 2 Ba at 3.51 Å
Mg ×6; neighbours 4 Si at 2.74–2.81 Å, 5 Mg at 3.05–3.34 Å, 3 Ba at 3.63–3.82 Å
Mg ×3; neighbours 5 Si at 2.71–3.14 Å, 8 Mg at 3.19–3.34 Å, 2 Ba at 4.25 Å
Si ×6; neighbours 7 Mg at 2.66–3.14 Å, 2 Ba at 3.43 Å
Si ×1; neighbours 3 Si at 2.40 Å, 6 Ba at 3.43 Å
Si ×3; neighbours 1 Si at 2.40 Å, 4 Mg at 2.74–2.79 Å, 4 Ba at 3.36 Å
Si ×3; neighbours 7 Mg at 2.71–2.81 Å, 2 Ba at 3.54 Å
Volume 805.5 Å³ per formula unit, formation energy -290 kcal/mol

---

### ReSbO2F8
Space group P2_1/c (No. 14), 48 atoms in the conventional cell
Cell: a = 5.446 Å, b = 9.972 Å, c = 12.344 Å, β = 98.84 °
Re ×4; neighbours 2 O at 1.67 Å, 4 F at 1.82–2.21 Å
Sb ×2; neighbours 6 F at 1.85–1.95 Å
Sb ×2; neighbours 6 F at 1.85–1.96 Å
O ×4; neighbours 1 Re at 1.67 Å
O ×4; neighbours 1 Re at 1.67 Å
F ×4; neighbours 1 Sb at 1.95 Å, 1 Re at 2.21 Å
F ×4; neighbours 1 Sb at 1.85 Å
F ×4; neighbours 1 Sb at 1.85 Å
F ×4; neighbours 1 Sb at 1.96 Å, 1 Re at 2.20 Å
F ×4; neighbours 1 Sb at 1.86 Å
F ×4; neighbours 1 Re at 1.82 Å
F ×4; neighbours 1 Re at 1.83 Å
F ×4; neighbours 1 Sb at 1.85 Å
Volume 165.6 Å³ per formula unit, formation energy -600 kcal/mol

---

### RbW6O18
Space group P1 (No. 1), 25 atoms in the conventional cell
Cell: a = 7.452 Å, b = 7.590 Å, c = 8.254 Å, α = 117.34 °, β = 116.82 °, γ = 90.01 °
Rb ×1; neighbours 15 O at 3.11–3.76 Å
W ×1; neighbours 6 O at 1.78–2.12 Å
W ×1; neighbours 6 O at 1.78–2.12 Å
W ×1; neighbours 6 O at 1.78–2.12 Å
W ×1; neighbours 6 O at 1.78–2.12 Å
W ×1; neighbours 6 O at 1.80–1.99 Å
W ×1; neighbours 6 O at 1.80–2.00 Å
O ×1; neighbours 2 W at 1.81–2.03 Å, 1 Rb at 3.76 Å
O ×1; neighbours 2 W at 1.87–1.94 Å, 1 Rb at 3.32 Å
O ×1; neighbours 2 W at 1.88–1.93 Å, 1 Rb at 3.27 Å
O ×1; neighbours 2 W at 1.78–2.12 Å, 1 Rb at 3.15 Å
O ×1; neighbours 2 W at 1.78–2.12 Å, 1 Rb at 3.11 Å
O ×1; neighbours 2 W at 1.88–1.93 Å, 1 Rb at 3.41 Å
O ×1; neighbours 2 W at 1.88–1.92 Å, 1 Rb at 3.31 Å
O ×1; neighbours 2 W at 1.81–2.03 Å
O ×1; neighbours 2 W at 1.80–2.04 Å
O ×1; neighbours 2 W at 1.80–2.04 Å
O ×1; neighbours 2 W at 1.87–1.94 Å, 1 Rb at 3.24 Å
O ×1; neighbours 2 W at 1.87–1.94 Å, 1 Rb at 3.33 Å
O ×1; neighbours 2 W at 1.78–2.12 Å, 1 Rb at 3.12 Å
O ×1; neighbours 2 W at 1.80–1.99 Å
O ×1; neighbours 2 W at 1.80–2.00 Å, 2 Rb at 3.71–3.74 Å
O ×1; neighbours 2 W at 1.78–2.12 Å, 1 Rb at 3.15 Å
O ×1; neighbours 2 W at 1.88–1.92 Å, 1 Rb at 3.33 Å
O ×1; neighbours 2 W at 1.88–1.92 Å, 1 Rb at 3.39 Å
Volume 357.2 Å³ per formula unit, formation energy -1290 kcal/mol

---

### Li4CoNi3P4O16
Space group Pm (No. 6), 28 atoms in the conventional cell
Cell: a = 4.655 Å, b = 5.838 Å, c = 10.018 Å, β = 90.04 °
Li ×2; neighbours 6 O at 2.06–2.13 Å
Li ×2; neighbours 6 O at 2.06–2.14 Å
Co ×1; neighbours 6 O at 2.04–2.17 Å
Ni ×1; neighbours 6 O at 2.04–2.12 Å
Ni ×1; neighbours 6 O at 2.03–2.13 Å
Ni ×1; neighbours 6 O at 2.02–2.13 Å
P ×1; neighbours 4 O at 1.52–1.56 Å
P ×1; neighbours 4 O at 1.52–1.56 Å
P ×1; neighbours 4 O at 1.52–1.56 Å
P ×1; neighbours 4 O at 1.52–1.56 Å
O ×1; neighbours 1 P at 1.53 Å, 1 Co at 2.06 Å, 2 Li at 2.06 Å
O ×2; neighbours 1 P at 1.56 Å, 2 Ni at 2.04–2.13 Å, 1 Li at 2.11 Å
O ×1; neighbours 1 P at 1.52 Å, 1 Ni at 2.09 Å, 2 Li at 2.14 Å
O ×1; neighbours 1 P at 1.52 Å, 1 Ni at 2.08 Å, 2 Li at 2.13 Å
O ×2; neighbours 1 P at 1.56 Å, 1 Ni at 2.04 Å, 1 Li at 2.11 Å, 1 Co at 2.17 Å
O ×1; neighbours 1 P at 1.54 Å, 1 Ni at 2.02 Å, 2 Li at 2.06 Å
O ×1; neighbours 1 P at 1.54 Å, 1 Ni at 2.03 Å, 2 Li at 2.07 Å
O ×2; neighbours 1 P at 1.56 Å, 2 Ni at 2.04–2.12 Å, 1 Li at 2.11 Å
O ×1; neighbours 1 P at 1.52 Å, 2 Li at 2.12 Å, 1 Co at 2.13 Å
O ×1; neighbours 1 P at 1.52 Å, 1 Ni at 2.09 Å, 2 Li at 2.13 Å
O ×2; neighbours 1 P at 1.56 Å, 1 Co at 2.04 Å, 1 Li at 2.12 Å, 1 Ni at 2.13 Å
O ×1; neighbours 1 P at 1.54 Å, 1 Ni at 2.04 Å, 2 Li at 2.07 Å
Volume 272.2 Å³ per formula unit, formation energy -1490 kcal/mol

---

### CaFe2HP3O12
Space group P2_1/c (No. 14), 76 atoms in the conventional cell
Cell: a = 6.348 Å, b = 19.726 Å, c = 8.953 Å, β = 133.66 °
Ca ×4; neighbours 9 O at 2.38–3.00 Å
Fe ×4; neighbours 6 O at 1.94–2.24 Å
Fe ×4; neighbours 6 O at 1.91–2.18 Å
P ×4; neighbours 4 O at 1.49–1.59 Å
P ×4; neighbours 4 O at 1.52–1.57 Å
P ×4; neighbours 4 O at 1.51–1.57 Å
H ×4; neighbours 1 O at 0.98 Å
O ×4; neighbours 1 P at 1.51 Å, 1 Fe at 1.96 Å, 1 Ca at 2.42 Å
O ×4; neighbours 1 H at 0.98 Å, 1 P at 1.59 Å, 1 Ca at 2.39 Å
O ×4; neighbours 1 P at 1.53 Å, 1 Fe at 1.99 Å, 1 Ca at 2.50 Å
O ×4; neighbours 1 P at 1.49 Å, 1 Fe at 1.92 Å
O ×4; neighbours 1 P at 1.57 Å, 2 Fe at 2.03–2.18 Å
O ×4; neighbours 1 P at 1.52 Å, 1 Fe at 1.91 Å
O ×4; neighbours 1 P at 1.53 Å, 1 Fe at 1.97 Å, 1 Ca at 3.00 Å
O ×4; neighbours 1 P at 1.53 Å, 1 Fe at 2.02 Å, 1 Ca at 2.44 Å
O ×4; neighbours 1 P at 1.53 Å, 1 Fe at 1.94 Å
O ×4; neighbours 1 P at 1.57 Å, 2 Fe at 2.06–2.24 Å, 1 Ca at 2.58 Å
O ×4; neighbours 1 P at 1.51 Å, 2 Ca at 2.38 Å
O ×4; neighbours 1 P at 1.53 Å, 1 Fe at 1.99 Å, 1 Ca at 2.64 Å
Volume 202.8 Å³ per formula unit, formation energy -1057 kcal/mol